Polymorphs of K2CdCr2H4O10 (calculated, machine-learned potential, ±7 meV/atom)

a) P-1, 244.0 Å³ per formula unit, energy above the lowest 0 meV/atom
   K: 8 O at 2.73–2.96 Å
   Cr: 4 O at 1.62–1.67 Å
   Cd: 6 O at 2.25–2.29 Å
   H: 1 O at 0.98 Å
   O: 0 to 2 H at 0.98 Å, 0 to 1 Cd at 2.25–2.29 Å, 1 to 2 K at 2.73–2.96 Å, 0 to 1 Cr at 1.62–1.67 Å

b) P1, 228.8 Å³ per formula unit, energy above the lowest 409 meV/atom
   K: 8 to 9 O at 2.59–3.44 Å
   Cr: 6 O at 1.89–2.05 Å
   Cd: 6 O at 2.25–2.51 Å
   H: 1 O at 0.96 Å
   O: 0 to 1 H at 0.96 Å, 1 to 2 Cr at 1.89–2.05 Å, 0 to 4 K at 2.59–3.44 Å, 0 to 1 O at 1.49–1.53 Å, 0 to 1 Cd at 2.25–2.51 Å


Polymorphs of CsMg14Cd (±10 kJ/mol)

a) P-6m2, 400.6 Å³ per formula unit, energy above the lowest 15.9 kJ/mol; a = 6.541 Å, c = 10.812 Å
   Cs: 18 Mg at 3.27–4.59 Å
   Mg: 10 to 12 Mg at 3.11–3.48 Å, 0 to 3 Cs at 3.27–4.59 Å, 0 to 2 Cd at 3.12–3.27 Å
   Cd: 12 Mg at 3.12–3.27 Å

b) Pm, 402.7 Å³ per formula unit, energy above the lowest 0.0 kJ/mol; a = 6.513 Å, b = 10.807 Å, c = 6.523 Å, β = 118.7 °
   Cs: 14 Mg at 3.15–4.35 Å, 3 Cd at 3.42–4.81 Å
   Mg: 5 to 12 Mg at 2.90–3.43 Å, 0 to 1 Cd at 2.94–3.39 Å, 0 to 2 Cs at 3.15–4.35 Å
   Cd: 8 Mg at 2.94–3.39 Å, 3 Cs at 3.42–4.81 Å


Polymorphs of CsMg6Cd (±1.2 kcal/mol)

1) Pm, 255.3 Å³ per formula unit, relative energy 0.0 kcal/mol
   Cs: 1 to 2 Cd at 3.70–4.65 Å, 7 to 15 Mg at 3.87–4.76 Å, 4 Cs at 4.96–5.47 Å
   Mg: 0 to 2 Cd at 2.88–3.12 Å, 4 to 9 Mg at 3.01–3.43 Å, 0 to 4 Cs at 3.87–4.76 Å
   Cd: 7 to 9 Mg at 2.88–3.12 Å, 1 to 2 Cs at 3.70–4.65 Å

2) Pm, 257.6 Å³ per formula unit, relative energy 4.8 kcal/mol
   Cs: 11 Mg at 3.78–4.80 Å, 2 Cd at 4.16 Å, 4 Cs at 4.99–5.48 Å
   Mg: 0 to 2 Cd at 2.96–3.38 Å, 3 to 9 Mg at 3.01–3.27 Å, 0 to 4 Cs at 3.78–4.80 Å
   Cd: 9 Mg at 2.96–3.38 Å, 2 Cs at 4.16 Å